## Relaxed crystal structures (calculated, ±0.05 eV/atom)

### Ba2Gd2Si4O13
Space group C2/c (No. 15), 84 atoms in the conventional cell
Cell: a = 12.845 Å, b = 5.189 Å, c = 17.473 Å, β = 104.19 °
Ba ×8 at 0.1613 0.4952 0.3330; neighbours 10 O at 2.66–3.28 Å
Gd ×8 at 0.1144 0.5090 0.0849; neighbours 7 O at 2.28–2.59 Å
Si ×8 at 0.0627 0.0447 0.1840; neighbours 4 O at 1.59–1.67 Å
Si ×8 at 0.8817 0.9672 0.0433; neighbours 4 O at 1.60–1.69 Å
O ×8 at 0.0799 0.7414 0.1895; neighbours 1 Si at 1.59 Å, 1 Gd at 2.32 Å, 2 Ba at 2.78–3.28 Å
O ×8 at 0.1659 0.2253 0.1939; neighbours 1 Si at 1.60 Å, 1 Gd at 2.37 Å, 2 Ba at 2.66–2.82 Å
O ×4 at 0.0000 0.1470 0.2500; neighbours 2 Si at 1.65 Å, 2 Ba at 2.86 Å
O ×8 at 0.9821 0.1452 0.0995; neighbours 2 Si at 1.67–1.69 Å, 1 Gd at 2.59 Å, 1 Ba at 3.02 Å
O ×8 at 0.8427 0.0981 0.9583; neighbours 1 Si at 1.60 Å, 1 Gd at 2.29 Å, 1 Ba at 2.82 Å
O ×8 at 0.2942 0.4593 0.0961; neighbours 1 Si at 1.62 Å, 1 Gd at 2.28 Å, 2 Ba at 2.70–3.04 Å
O ×8 at 0.9295 0.6768 0.0381; neighbours 1 Si at 1.64 Å, 2 Gd at 2.30–2.47 Å, 1 Ba at 2.93 Å
Volume 282.3 Å³ per formula unit, formation energy −3.509 eV/atom

### Sc2MnIr5B2
Space group P4/mbm (No. 127), 20 atoms in the conventional cell
Cell: a = 9.364 Å, c = 3.027 Å
Sc ×4 at 0.6768 0.1768 0.0000; neighbours 3 B at 2.63–2.86 Å, 10 Ir at 2.79–2.93 Å, 2 Sc at 3.03 Å, 2 Mn at 3.45 Å
Mn ×2 at 0.0000 0.0000 0.0000; neighbours 8 Ir at 2.62 Å, 2 Mn at 3.03 Å, 4 Sc at 3.45 Å
B ×4 at 0.1243 0.6243 0.0000; neighbours 6 Ir at 2.18–2.24 Å, 3 Sc at 2.63–2.86 Å
Ir ×8 at 0.2176 0.0695 0.5000; neighbours 2 B at 2.18 Å, 2 Mn at 2.62 Å, 6 Ir at 2.72–3.03 Å, 4 Sc at 2.84–2.93 Å
Ir ×2 at 0.5000 0.0000 0.5000; neighbours 4 B at 2.24 Å, 6 Ir at 2.72–3.03 Å, 4 Sc at 2.79 Å
Volume 132.7 Å³ per formula unit, formation energy −0.763 eV/atom

### CuP2O6
Space group C2/c (No. 15), 72 atoms in the conventional cell
Cell: a = 12.502 Å, b = 8.053 Å, c = 9.538 Å, β = 118.58 °
Cu ×4 at 0.5000 0.9444 0.2500; neighbours 6 O at 1.92–2.46 Å
Cu ×4 at 0.2500 0.7500 0.0000; neighbours 6 O at 1.93–2.37 Å
P ×8 at 0.0118 0.2420 0.9773; neighbours 4 O at 1.47–1.59 Å
P ×8 at 0.3113 0.4971 0.3037; neighbours 4 O at 1.47–1.59 Å
O ×8 at 0.2835 0.9078 0.1721; neighbours 1 P at 1.49 Å, 2 Cu at 1.96–2.46 Å
O ×8 at 0.9623 0.2651 0.0914; neighbours 1 P at 1.50 Å, 2 Cu at 1.98–2.37 Å
O ×8 at 0.5801 0.3736 0.1649; neighbours 2 P at 1.59 Å
O ×8 at 0.9577 0.3876 0.5892; neighbours 1 P at 1.47 Å, 1 Cu at 1.92 Å
O ×8 at 0.8698 0.1292 0.4441; neighbours 2 P at 1.59 Å
O ×8 at 0.2710 0.4285 0.6460; neighbours 1 P at 1.47 Å, 1 Cu at 1.93 Å
Volume 105.4 Å³ per formula unit, formation energy −2.120 eV/atom

### Ba3Ti4Ta4O21
Space group C2/c (No. 15), 128 atoms in the conventional cell
Cell: a = 15.565 Å, b = 9.024 Å, c = 11.736 Å, β = 90.02 °
Ba ×8 at 0.7000 0.2953 0.7501; neighbours 13 O at 2.74–3.58 Å
Ba ×4 at 0.5000 0.9098 0.7500; neighbours 13 O at 2.77–3.46 Å
Ta ×8 at 0.3347 0.0048 0.0006; neighbours 6 O at 1.95–2.01 Å
Ta ×8 at 0.3805 0.6220 0.9062; neighbours 6 O at 1.89–2.05 Å
Ti ×8 at 0.6227 0.6238 0.9069; neighbours 6 O at 1.87–2.07 Å
Ti ×8 at 0.4999 0.2548 0.9038; neighbours 6 O at 1.84–2.06 Å
O ×8 at 0.9003 0.0994 0.7480; neighbours 1 Ti at 1.87 Å, 1 Ta at 1.89 Å, 3 Ba at 3.16–3.58 Å
O ×4 at 0.5000 0.2929 0.7500; neighbours 2 Ti at 1.84 Å, 3 Ba at 3.11–3.46 Å
O ×8 at 0.6007 0.3987 0.9252; neighbours 1 Ta at 2.01 Å, 2 Ti at 2.05–2.07 Å, 1 Ba at 2.74 Å
O ×8 at 0.3986 0.3985 0.9267; neighbours 2 Ti at 1.99–2.06 Å, 1 Ta at 2.05 Å, 1 Ba at 2.74 Å
O ×8 at 0.5001 0.7059 0.9263; neighbours 1 Ta at 2.02 Å, 2 Ti at 2.03–2.06 Å, 1 Ba at 2.77 Å
O ×8 at 0.4143 0.1045 0.8973; neighbours 1 Ti at 1.90 Å, 1 Ta at 1.95 Å, 2 Ba at 2.80–3.02 Å
O ×8 at 0.3422 0.8266 0.8977; neighbours 2 Ta at 1.94–2.01 Å, 2 Ba at 2.82–3.10 Å
O ×8 at 0.2393 0.0738 0.9016; neighbours 1 Ti at 1.87 Å, 1 Ta at 1.98 Å, 2 Ba at 2.84–3.14 Å
O ×8 at 0.6558 0.8256 0.8968; neighbours 1 Ti at 1.90 Å, 1 Ta at 1.95 Å, 2 Ba at 2.84–3.07 Å
O ×8 at 0.7586 0.0728 0.8979; neighbours 2 Ta at 1.95–2.00 Å, 2 Ba at 2.81–3.12 Å
O ×8 at 0.5834 0.1032 0.9015; neighbours 1 Ti at 1.89 Å, 1 Ta at 1.97 Å, 2 Ba at 2.81–3.08 Å
Volume 412.1 Å³ per formula unit, formation energy −3.325 eV/atom

### ZnLaFeWO6
Space group Pc (No. 7), 20 atoms in the conventional cell
Cell: a = 5.454 Å, b = 5.804 Å, c = 9.362 Å, β = 125.01 °
La ×2 at 0.2311 0.6888 0.2484; neighbours 9 O at 2.36–3.10 Å
Zn ×2 at 0.7333 0.3565 0.2522; neighbours 4 O at 1.95–2.25 Å
Fe ×2 at 0.9999 0.2284 0.0029; neighbours 6 O at 2.02–2.30 Å
W ×2 at 0.4983 0.7781 0.9971; neighbours 6 O at 1.81–2.10 Å
O ×2 at 0.3872 0.7207 0.7538; neighbours 1 Zn at 1.95 Å, 1 W at 2.02 Å, 1 Fe at 2.09 Å, 1 La at 2.52 Å
O ×2 at 0.1452 0.5660 0.9425; neighbours 1 Zn at 1.96 Å, 1 W at 2.09 Å, 1 Fe at 2.30 Å, 2 La at 2.59–2.72 Å
O ×2 at 0.7231 0.5374 0.5471; neighbours 1 Zn at 1.99 Å, 1 W at 2.10 Å, 1 Fe at 2.24 Å, 2 La at 2.64–2.68 Å
O ×2 at 0.6646 0.2602 0.7476; neighbours 1 W at 1.98 Å, 1 Fe at 2.02 Å, 1 Zn at 2.25 Å, 2 La at 2.39–3.10 Å
O ×2 at 0.8457 0.0564 0.5501; neighbours 1 W at 1.92 Å, 1 Fe at 2.02 Å, 1 La at 2.36 Å
O ×2 at 0.2716 0.0298 0.9582; neighbours 1 W at 1.81 Å, 1 Fe at 2.10 Å, 1 La at 2.47 Å
Volume 121.4 Å³ per formula unit, formation energy −2.296 eV/atom

### K2TlHgCl6
Space group Fm-3m (No. 225), 40 atoms in the conventional cell
Cell: a = 10.569 Å
K ×8 at 0.2500 0.7500 0.7500; neighbours 12 Cl at 3.74 Å
Tl ×4 at 0.5000 0.0000 0.0000; neighbours 6 Cl at 2.68 Å
Hg ×4 at 0.0000 0.0000 0.0000; neighbours 6 Cl at 2.61 Å
Cl ×24 at 0.7534 0.0000 0.0000; neighbours 1 Hg at 2.61 Å, 1 Tl at 2.68 Å, 4 K at 3.74 Å
Volume 295.1 Å³ per formula unit, formation energy −1.317 eV/atom

### Sr3U11O36
Space group Pmmn (No. 59), 100 atoms in the conventional cell, origin choice 2
Cell: a = 8.386 Å, b = 28.469 Å, c = 6.721 Å
Sr ×2 at 0.7500 0.2500 0.2663; neighbours 7 O at 2.44–2.63 Å
Sr ×4 at 0.2500 0.8954 0.8208; neighbours 7 O at 2.44–2.62 Å
U ×4 at 0.7500 0.8843 0.7428; neighbours 7 O at 1.83–2.45 Å
U ×4 at 0.2500 0.8225 0.2784; neighbours 6 O at 1.87–2.23 Å
U ×4 at 0.2500 0.4632 0.7269; neighbours 7 O at 1.90–2.47 Å
U ×4 at 0.2500 0.5317 0.2750; neighbours 6 O at 1.95–2.29 Å
U ×2 at 0.7500 0.7500 0.8204; neighbours 7 O at 1.82–2.43 Å
U ×4 at 0.2500 0.3222 0.7249; neighbours 6 O at 1.97–2.15 Å
O ×8 at 0.5156 0.8235 0.2736; neighbours 2 U at 1.97–2.23 Å
O ×8 at 0.5324 0.6149 0.7417; neighbours 1 U at 1.83 Å, 1 Sr at 2.44 Å
O ×4 at 0.7500 0.9231 0.0283; neighbours 2 U at 2.00–2.21 Å
O ×4 at 0.2500 0.6012 0.2056; neighbours 2 U at 2.03–2.23 Å, 1 Sr at 2.59 Å
O ×8 at 0.4765 0.0328 0.7212; neighbours 2 U at 1.90–2.29 Å
O ×4 at 0.7500 0.8246 0.9620; neighbours 3 U at 2.11–2.33 Å
O ×4 at 0.2500 0.5220 0.9865; neighbours 2 U at 1.96–2.42 Å, 1 Sr at 2.60 Å
O ×2 at 0.7500 0.7500 0.1819; neighbours 3 U at 2.15–2.43 Å
O ×4 at 0.2500 0.6860 0.0028; neighbours 1 U at 1.87 Å, 2 Sr at 2.57–2.62 Å
O ×4 at 0.2500 0.1085 0.5961; neighbours 3 U at 2.15–2.29 Å
O ×4 at 0.7500 0.6926 0.5793; neighbours 3 U at 2.09–2.45 Å
O ×4 at 0.7500 0.9643 0.6345; neighbours 3 U at 2.01–2.43 Å
O ×4 at 0.7500 0.4593 0.4378; neighbours 2 U at 1.95–2.47 Å, 1 Sr at 2.52 Å
O ×4 at 0.9670 0.7500 0.8197; neighbours 1 U at 1.82 Å, 1 Sr at 2.44 Å
O ×4 at 0.7500 0.1681 0.4469; neighbours 1 U at 1.87 Å, 2 Sr at 2.55–2.63 Å
O ×2 at 0.7500 0.2500 0.6467; neighbours 2 U at 2.13 Å, 1 Sr at 2.56 Å
Volume 802.3 Å³ per formula unit, formation energy −3.343 eV/atom

### LiNi2Al
Space group Fm-3m (No. 225), 16 atoms in the conventional cell
Cell: a = 5.662 Å
Li ×4 at 0.0000 0.0000 0.0000; neighbours 8 Ni at 2.45 Å, 6 Al at 2.83 Å
Al ×4 at 0.0000 0.5000 0.0000; neighbours 8 Ni at 2.45 Å, 6 Li at 2.83 Å
Ni ×8 at 0.7500 0.7500 0.2500; neighbours 4 Li at 2.45 Å, 4 Al at 2.45 Å, 6 Ni at 2.83 Å
Volume 45.4 Å³ per formula unit, formation energy −0.374 eV/atom